Crystal structures (calculated, ±0.7 kcal/mol per atom)

### Sr2EuSbO6
Space group Pn-3 (No. 201), 40 atoms in the conventional cell, origin choice 2
Cell: a = 8.307 Å
Sr ×2 at 0.2500 0.2500 0.2500; neighbours 12 O at 2.94 Å
Sr ×6 at 0.7500 0.7500 0.2500; neighbours 12 O at 2.54–3.34 Å
Eu ×4 at 0.5000 0.5000 0.5000; neighbours 6 O at 2.25 Å
Sb ×4 at 0.0000 0.0000 0.0000; neighbours 6 O at 1.98 Å
O ×24 at 0.9687 0.0368 0.2330; neighbours 1 Sb at 1.98 Å, 1 Eu at 2.25 Å, 4 Sr at 2.54–3.34 Å
Volume 143.3 Å³ per formula unit, formation energy -662 kcal/mol

### SrTbEuSbO6
Space group F-43m (No. 216), 40 atoms in the conventional cell
Cell: a = 8.303 Å
Sr ×4 at 0.7500 0.2500 0.2500; neighbours 12 O at 2.94 Å
Tb ×4 at 0.0000 0.5000 0.5000; neighbours 6 O at 2.19 Å
Eu ×4 at 0.2500 0.2500 0.2500; neighbours 12 O at 2.94 Å
Sb ×4 at 0.0000 0.5000 0.0000; neighbours 6 O at 1.96 Å
O ×24 at 0.7357 0.5000 0.5000; neighbours 1 Sb at 1.96 Å, 1 Tb at 2.19 Å, 2 Sr at 2.94 Å, 2 Eu at 2.94 Å
Volume 143.1 Å³ per formula unit, formation energy -679 kcal/mol

### SrEuYSbO6
Space group F-43m (No. 216), 40 atoms in the conventional cell
Cell: a = 8.259 Å
Sr ×4 at 0.7500 0.7500 0.2500; neighbours 12 O at 2.92 Å
Eu ×4 at 0.2500 0.7500 0.2500; neighbours 12 O at 2.92 Å
Y ×4 at 0.5000 0.0000 0.0000; neighbours 6 O at 2.17 Å
Sb ×4 at 0.5000 0.0000 0.5000; neighbours 6 O at 1.96 Å
O ×24 at 0.7632 0.0000 0.0000; neighbours 1 Sb at 1.96 Å, 1 Y at 2.17 Å, 2 Eu at 2.92 Å, 2 Sr at 2.92 Å
Volume 140.9 Å³ per formula unit, formation energy -690 kcal/mol


Crystal structures (±3 kJ/mol per atom)

TbEu2SbO6
Space group Pn-3 (No. 201), 40 atoms in the conventional cell
Cell: a = 8.263 Å
Tb ×4; neighbours 6 O at 2.23 Å
Eu ×2; neighbours 12 O at 2.92 Å
Eu ×6; neighbours 12 O at 2.55–3.30 Å
Sb ×4; neighbours 6 O at 1.97 Å
O ×24; neighbours 1 Sb at 1.97 Å, 1 Tb at 2.23 Å, 4 Eu at 2.55–3.30 Å
Volume 141.1 Å³ per formula unit, formation energy -2868 kJ/mol

---

Eu2YSbO6
Space group Fm-3m (No. 225), 40 atoms in the conventional cell
Cell: a = 8.256 Å
Eu ×8; neighbours 12 O at 2.92 Å
Y ×4; neighbours 6 O at 2.17 Å
Sb ×4; neighbours 6 O at 1.95 Å
O ×24; neighbours 1 Sb at 1.95 Å, 1 Y at 2.17 Å, 4 Eu at 2.92 Å
Volume 140.7 Å³ per formula unit, formation energy -2881 kJ/mol

---

Eu2Sc2O5
Space group Ima2 (No. 46), 36 atoms in the conventional cell
Cell: a = 15.600 Å, b = 5.920 Å, c = 5.716 Å
Eu ×8; neighbours 8 O at 2.48–3.10 Å
Sc ×4; neighbours 6 O at 2.06–2.19 Å
Sc ×4; neighbours 4 O at 1.96–2.02 Å
O ×8; neighbours 2 Sc at 2.06–2.08 Å, 4 Eu at 2.61–2.71 Å
O ×8; neighbours 2 Sc at 1.96–2.19 Å, 3 Eu at 2.48–3.10 Å
O ×4; neighbours 2 Sc at 2.01 Å, 2 Eu at 2.50 Å
Volume 132.0 Å³ per formula unit, formation energy -3088 kJ/mol

---

EuSeO3
Space group P2_1/m (No. 11), 10 atoms in the conventional cell
Cell: a = 4.445 Å, b = 5.430 Å, c = 6.463 Å, β = 106.79 °
Eu ×2; neighbours 9 O at 2.61–2.98 Å
Se ×2; neighbours 3 O at 1.69 Å
O ×2; neighbours 1 Se at 1.69 Å, 3 Eu at 2.64–2.98 Å
O ×4; neighbours 1 Se at 1.69 Å, 3 Eu at 2.61–2.67 Å
Volume 74.7 Å³ per formula unit, formation energy -1032 kJ/mol

---

EuSe2O8
Space group Pbca (No. 61), 88 atoms in the conventional cell
Cell: a = 9.165 Å, b = 13.249 Å, c = 10.386 Å
Eu ×8; neighbours 8 O at 2.25–3.01 Å
Se ×8; neighbours 4 O at 1.63 Å
Se ×8; neighbours 4 O at 1.60–1.71 Å
O ×8; neighbours 1 Se at 1.63 Å, 1 Eu at 2.32 Å
O ×8; neighbours 1 Se at 1.63 Å, 1 Eu at 2.31 Å
O ×8; neighbours 1 Se at 1.63 Å, 1 Eu at 2.25 Å
O ×8; neighbours 1 Se at 1.63 Å, 1 Eu at 2.33 Å
O ×8; neighbours 1 Se at 1.61 Å, 1 Eu at 2.40 Å
O ×8; neighbours 1 Se at 1.60 Å, 1 Eu at 2.37 Å
O ×8; neighbours 1 Se at 1.71 Å, 1 Eu at 3.01 Å
O ×8; neighbours 1 Se at 1.63 Å, 1 Eu at 2.50 Å
Volume 157.6 Å³ per formula unit, formation energy -1369 kJ/mol

---

EuSeO4
Space group P2_1/m (No. 11), 12 atoms in the conventional cell
Cell: a = 4.573 Å, b = 8.492 Å, c = 5.113 Å, β = 111.21 °
Eu ×2; neighbours 8 O at 2.54–2.75 Å
Se ×2; neighbours 4 O at 1.64 Å
O ×2; neighbours 1 Se at 1.64 Å, 2 Eu at 2.54 Å
O ×2; neighbours 1 Se at 1.64 Å, 2 Eu at 2.67 Å
O ×4; neighbours 1 Se at 1.64 Å, 2 Eu at 2.58–2.75 Å
Volume 92.6 Å³ per formula unit, formation energy -1105 kJ/mol